Crystal structures (computed, machine-learned potential, ±0.03 eV per atom)

Rb2Ba8CaSb6O2
Space group P1 (No. 1), 19 atoms in the conventional cell
Cell: a = 9.217 Å, b = 9.244 Å, c = 10.211 Å, α = 115.29 °, β = 112.34 °, γ = 95.62 °
Rb ×1 at 0.9898 0.9938 0.0000; neighbours 6 Sb at 3.59–3.92 Å, 8 Ba at 3.96–4.25 Å
Rb ×1 at 0.6312 0.5681 0.1718; neighbours 1 Ca at 2.99 Å, 5 Sb at 3.20–4.45 Å, 8 Ba at 3.50–5.25 Å
Ba ×1 at 0.2990 0.4981 0.3050; neighbours 1 O at 2.56 Å, 5 Sb at 3.59–3.93 Å, 2 Rb at 3.90–4.22 Å, 1 Ca at 4.81 Å
Ba ×1 at 0.0292 0.8100 0.3094; neighbours 1 O at 2.47 Å, 2 Rb at 3.50–4.10 Å, 5 Sb at 3.52–4.24 Å
Ba ×1 at 0.9442 0.1562 0.6601; neighbours 1 O at 2.56 Å, 5 Sb at 3.41–3.96 Å, 1 Ca at 3.60 Å, 2 Rb at 4.24–5.06 Å
Ba ×1 at 0.4443 0.0011 0.2508; neighbours 1 O at 2.49 Å, 4 Sb at 3.55–3.77 Å, 2 Rb at 3.97–4.39 Å
Ba ×1 at 0.6898 0.4815 0.6853; neighbours 1 O at 2.61 Å, 5 Sb at 3.43–3.93 Å, 1 Ca at 4.00 Å, 2 Rb at 4.25–4.93 Å
Ba ×1 at 0.7932 0.2488 0.2724; neighbours 1 O at 2.48 Å, 5 Sb at 3.66–4.42 Å, 2 Rb at 3.78–3.96 Å
Ba ×1 at 0.5233 0.9844 0.7166; neighbours 1 O at 2.53 Å, 4 Sb at 3.52–3.72 Å, 2 Rb at 4.14–5.07 Å, 1 Ca at 4.38 Å
Ba ×1 at 0.1756 0.7297 0.6999; neighbours 1 O at 2.53 Å, 5 Sb at 3.53–4.28 Å, 1 Ca at 3.84 Å, 2 Rb at 4.09–5.25 Å
Ca ×1 at 0.3538 0.4287 0.8338; neighbours 1 Rb at 2.99 Å, 4 Sb at 3.04–3.26 Å, 5 Ba at 3.60–4.81 Å
Sb ×1 at 0.3503 0.1745 0.9749; neighbours 1 Ca at 3.24 Å, 2 Rb at 3.45–3.72 Å, 6 Ba at 3.52–3.83 Å
Sb ×1 at 0.8796 0.3782 0.9961; neighbours 1 Sb at 2.92 Å, 6 Ba at 3.48–3.80 Å, 2 Rb at 3.57–3.80 Å
Sb ×1 at 0.6004 0.7970 0.9763; neighbours 1 Ca at 3.26 Å, 2 Rb at 3.44–3.73 Å, 6 Ba at 3.55–4.07 Å
Sb ×1 at 0.1194 0.5969 0.9833; neighbours 1 Sb at 2.92 Å, 1 Ca at 3.25 Å, 6 Ba at 3.53–3.77 Å, 2 Rb at 3.92–4.45 Å
Sb ×1 at 0.7707 0.7564 0.5604; neighbours 2 Rb at 3.20–3.59 Å, 7 Ba at 3.41–4.42 Å
Sb ×1 at 0.2165 0.2377 0.4635; neighbours 1 Ca at 3.04 Å, 7 Ba at 3.52–4.28 Å, 1 Rb at 3.78 Å
O ×1 at 0.7165 0.2168 0.4691; neighbours 4 Ba at 2.48–2.61 Å
O ×1 at 0.2519 0.7565 0.4961; neighbours 4 Ba at 2.47–2.56 Å
Volume 691.5 Å³ per formula unit, formation energy -26.90 eV per formula unit

Rb2Ba8CaSb6O2
Space group P1 (No. 1), 19 atoms in the conventional cell
Cell: a = 9.491 Å, b = 9.493 Å, c = 10.198 Å, α = 62.63 °, β = 62.57 °, γ = 80.31 °
Rb ×1 at 0.0161 0.9943 0.9893; neighbours 6 Sb at 3.38–4.33 Å, 8 Ba at 3.96–4.74 Å, 1 Ca at 4.31 Å
Rb ×1 at 0.4951 0.5166 0.9886; neighbours 6 Sb at 3.38–4.36 Å, 8 Ba at 3.96–4.74 Å, 1 Ca at 4.29 Å
Ba ×1 at 0.0443 0.2331 0.2776; neighbours 1 O at 2.54 Å, 4 Sb at 3.46–3.67 Å, 2 Rb at 4.38–4.57 Å, 2 Ba at 4.85–5.24 Å
Ba ×1 at 0.7335 0.5446 0.2777; neighbours 1 O at 2.54 Å, 4 Sb at 3.46–3.67 Å, 2 Rb at 4.37–4.58 Å, 2 Ba at 4.85–5.24 Å
Ba ×1 at 0.2407 0.4174 0.7431; neighbours 1 O at 2.57 Å, 4 Sb at 3.39–3.77 Å, 2 Rb at 3.96–4.64 Å
Ba ×1 at 0.2151 0.7163 0.2971; neighbours 1 O at 2.55 Å, 5 Sb at 3.64–4.30 Å, 2 Rb at 4.07 Å, 1 Ba at 4.80 Å
Ba ×1 at 0.9190 0.7413 0.7432; neighbours 1 O at 2.57 Å, 4 Sb at 3.39–3.76 Å, 2 Rb at 3.96–4.62 Å
Ba ×1 at 0.5696 0.0696 0.2389; neighbours 5 Sb at 3.25–3.62 Å, 1 Ca at 3.47 Å, 2 Rb at 3.96 Å, 7 Ba at 4.08–5.24 Å
Ba ×1 at 0.8119 0.3115 0.6972; neighbours 1 O at 2.49 Å, 5 Sb at 3.55–3.89 Å, 2 Rb at 4.10 Å, 1 Ba at 4.41 Å
Ba ×1 at 0.5692 0.0689 0.6390; neighbours 1 O at 2.47 Å, 4 Sb at 3.51–3.62 Å, 1 Ba at 4.08 Å, 2 Rb at 4.74 Å
Ca ×1 at 0.3169 0.8145 0.6361; neighbours 1 O at 2.21 Å, 3 Sb at 3.04–3.42 Å, 1 Ba at 3.47 Å, 2 Rb at 4.29–4.31 Å
Sb ×1 at 0.3850 0.1175 0.0017; neighbours 1 Sb at 2.85 Å, 6 Ba at 3.43–3.89 Å, 2 Rb at 3.95–4.03 Å
Sb ×1 at 0.8496 0.3498 0.0097; neighbours 6 Ba at 3.25–3.64 Å, 2 Rb at 3.53 Å
Sb ×1 at 0.6172 0.8846 0.0020; neighbours 1 Sb at 2.85 Å, 6 Ba at 3.43–3.89 Å, 2 Rb at 3.94–4.02 Å
Sb ×1 at 0.1325 0.6318 0.0068; neighbours 1 Ca at 3.04 Å, 2 Rb at 3.38 Å, 5 Ba at 3.46–3.81 Å
Sb ×1 at 0.2518 0.2105 0.5136; neighbours 1 Ca at 3.42 Å, 6 Ba at 3.61–4.30 Å, 2 Rb at 3.89–4.36 Å
Sb ×1 at 0.7142 0.7532 0.5116; neighbours 1 Ca at 3.42 Å, 6 Ba at 3.62–4.25 Å, 2 Rb at 3.90–4.33 Å
O ×1 at 0.2034 0.7019 0.5582; neighbours 1 Ca at 2.21 Å, 3 Ba at 2.55–2.57 Å
O ×1 at 0.7811 0.2815 0.4811; neighbours 4 Ba at 2.47–2.54 Å
Volume 723.1 Å³ per formula unit, formation energy -26.72 eV per formula unit

Ba2CaReO6
Space group Fm-3m (No. 225), 40 atoms in the conventional cell
Cell: a = 8.337 Å
Ba ×8 at 0.2500 0.7500 0.2500; neighbours 12 O at 2.95 Å
Ca ×4 at 0.5000 0.0000 0.0000; neighbours 6 O at 2.26 Å
Re ×4 at 0.0000 0.0000 0.0000; neighbours 6 O at 1.91 Å
O ×24 at 0.5000 0.2294 0.5000; neighbours 1 Re at 1.91 Å, 1 Ca at 2.26 Å, 4 Ba at 2.95 Å
Volume 144.9 Å³ per formula unit, formation energy -27.69 eV per formula unit
Same arrangement of atoms: NiPb2ReO6, K2NaLuCl6, Cs2KGaF6, Cs2LiPrCl6

Ba4CaRh4O12
Space group Cm (No. 8), 42 atoms in the conventional cell
Cell: a = 10.143 Å, b = 5.711 Å, c = 10.243 Å, β = 100.76 °
Ba ×2 at 0.1216 0.5000 0.2738; neighbours 10 O at 2.58–3.53 Å
Ba ×2 at 0.3500 0.0000 0.7555; neighbours 12 O at 2.57–3.26 Å
Ba ×2 at 0.4704 0.5000 0.5279; neighbours 11 O at 2.73–3.16 Å
Ba ×2 at 0.0534 0.0000 0.9195; neighbours 10 O at 2.52–3.00 Å
Ca ×2 at 0.4142 0.5000 0.1561; neighbours 5 O at 2.16–2.32 Å
Rh ×2 at 0.3140 0.0000 0.1293; neighbours 5 O at 2.01–2.08 Å
Rh ×2 at 0.1537 0.5000 0.6103; neighbours 6 O at 2.00–2.07 Å
Rh ×2 at 0.2069 0.5000 0.8781; neighbours 6 O at 1.92–2.11 Å
Rh ×2 at 0.2889 0.0000 0.3981; neighbours 6 O at 1.97–2.20 Å
O ×4 at 0.3675 0.7703 0.2877; neighbours 2 Rh at 1.99–2.08 Å, 1 Ca at 2.16 Å, 3 Ba at 2.91 Å
O ×4 at 0.1111 0.2690 0.7436; neighbours 2 Rh at 2.00–2.02 Å, 4 Ba at 2.52–2.98 Å
O ×2 at 0.3330 0.5000 0.7354; neighbours 2 Rh at 2.02–2.11 Å, 4 Ba at 2.64–2.87 Å
O ×2 at 0.1464 0.0000 0.2081; neighbours 2 Rh at 2.01–2.20 Å, 1 Ca at 2.32 Å, 3 Ba at 2.93–2.95 Å
O ×4 at 0.1890 0.2463 0.4846; neighbours 2 Rh at 2.01–2.03 Å, 4 Ba at 2.58–3.26 Å
O ×4 at 0.3163 0.7505 0.9903; neighbours 2 Rh at 2.02 Å, 1 Ca at 2.30 Å, 3 Ba at 2.87–3.00 Å
O ×2 at 0.4480 0.0000 0.5419; neighbours 2 Rh at 1.97–2.07 Å, 4 Ba at 2.57–3.53 Å
O ×2 at 0.0756 0.5000 0.9912; neighbours 1 Rh at 1.92 Å, 4 Ba at 2.85–3.00 Å
Volume 291.4 Å³ per formula unit, formation energy -39.50 eV per formula unit

Ba4CaRh4O12
Space group P1 (No. 1), 21 atoms in the conventional cell
Cell: a = 5.661 Å, b = 5.789 Å, c = 10.004 Å, α = 92.11 °, β = 94.84 °, γ = 118.41 °
Ba ×1 at 0.7113 0.3839 0.7313; neighbours 11 O at 2.68–3.37 Å
Ba ×1 at 0.2972 0.6350 0.2456; neighbours 12 O at 2.59–3.41 Å
Ba ×1 at 0.0267 0.0235 0.4756; neighbours 11 O at 2.58–3.31 Å
Ba ×1 at 0.8883 0.9142 0.0831; neighbours 9 O at 2.42–3.47 Å
Ca ×1 at 0.1202 0.1086 0.8479; neighbours 6 O at 2.13–2.55 Å
Rh ×1 at 0.3189 0.6638 0.8746; neighbours 6 O at 1.98–2.28 Å
Rh ×1 at 0.6716 0.3408 0.3866; neighbours 6 O at 1.98–2.03 Å
Rh ×1 at 0.6148 0.2861 0.1083; neighbours 6 O at 2.00–2.32 Å
Rh ×1 at 0.3739 0.7084 0.6021; neighbours 6 O at 1.97–2.08 Å
O ×1 at 0.6512 0.8567 0.7742; neighbours 2 Rh at 2.05–2.08 Å, 1 Ca at 2.37 Å, 3 Ba at 2.93–3.20 Å
O ×1 at 0.8010 0.6046 0.2529; neighbours 2 Rh at 1.98–2.07 Å, 4 Ba at 2.42–2.94 Å
O ×1 at 0.7655 0.1405 0.2547; neighbours 2 Rh at 1.99–2.04 Å, 4 Ba at 2.46–3.02 Å
O ×1 at 0.1814 0.8266 0.7249; neighbours 2 Rh at 2.01–2.08 Å, 1 Ca at 2.18 Å, 3 Ba at 2.68–3.19 Å
O ×1 at 0.2229 0.3979 0.7065; neighbours 2 Rh at 1.97–2.09 Å, 1 Ca at 2.13 Å, 3 Ba at 2.79–2.89 Å
O ×1 at 0.3414 0.1889 0.2496; neighbours 2 Rh at 2.02–2.08 Å, 4 Ba at 2.66–3.09 Å
O ×1 at 0.0647 0.5063 0.4636; neighbours 2 Rh at 1.97–2.02 Å, 4 Ba at 2.59–3.37 Å
O ×1 at 0.3535 0.9353 0.0127; neighbours 2 Rh at 1.98–2.00 Å, 1 Ca at 2.55 Å, 3 Ba at 2.73–3.11 Å
O ×1 at 0.9686 0.3785 0.9816; neighbours 2 Rh at 2.28–2.32 Å, 1 Ca at 2.51 Å, 4 Ba at 2.75–3.47 Å
O ×1 at 0.5246 0.0449 0.5102; neighbours 2 Rh at 2.01–2.03 Å, 4 Ba at 2.68–3.22 Å
O ×1 at 0.6010 0.5865 0.5060; neighbours 2 Rh at 2.02 Å, 4 Ba at 2.58–3.31 Å
O ×1 at 0.5014 0.4692 0.9641; neighbours 2 Rh at 2.04 Å, 1 Ca at 2.34 Å, 3 Ba at 2.61–3.41 Å
Volume 286.2 Å³ per formula unit, formation energy -39.51 eV per formula unit

Ba3CaRu2O9
Space group P-3m1 (No. 164), 15 atoms in the conventional cell
Cell: a = 5.787 Å, c = 7.139 Å
Ba ×2 at 0.6667 0.3333 0.3267; neighbours 12 O at 2.87–3.00 Å
Ba ×1 at 0.0000 0.0000 0.0000; neighbours 12 O at 2.87–2.89 Å
Ca ×1 at 0.0000 0.0000 0.5000; neighbours 6 O at 2.23 Å
Ru ×2 at 0.3333 0.6667 0.1635; neighbours 6 O at 1.88–2.04 Å
O ×6 at 0.8211 0.1789 0.6867; neighbours 1 Ru at 1.88 Å, 1 Ca at 2.23 Å, 4 Ba at 2.87–3.00 Å
O ×3 at 0.5000 0.0000 0.0000; neighbours 2 Ru at 2.04 Å, 4 Ba at 2.87–2.89 Å
Volume 207.1 Å³ per formula unit, formation energy -34.74 eV per formula unit
Same arrangement of atoms: Ba3SrTa2O9, Ba3SrNb2O9, Ba3CoNb2O9, Ba3CoTa2O9